Crystal structures (calculated, machine-learned potential, ±0.03 eV per atom)

### Sr2ScF7
Space group P2_1/c (No. 14), 40 atoms in the conventional cell
Cell: a = 5.409 Å, b = 12.127 Å, c = 8.191 Å, β = 90.49 °
Sr ×4 at 0.7359 0.5620 0.3239
Sr ×4 at 0.7361 0.2204 0.4464
Sc ×4 at 0.2202 0.1256 0.7142
F ×4 at 0.2940 0.1384 0.4717
F ×4 at 0.4846 0.2540 0.6949
F ×4 at 0.7016 0.0382 0.2893
F ×4 at 0.0096 0.1050 0.9237
F ×4 at 0.0099 0.2307 0.2036
F ×4 at 0.8805 0.4261 0.1276
F ×4 at 0.4834 0.1048 0.9080
Volume 134.3 Å³ per formula unit, formation energy -42.87 eV per formula unit

### TlScF6
Space group R-3 (No. 148), 24 atoms in the conventional cell
Cell: a = 5.308 Å, c = 14.657 Å
Sc ×3 at 0.0000 0.0000 0.5000
Tl ×3 at 0.3333 0.6667 0.6667
F ×18 at 0.9672 0.2892 0.4194
Volume 119.2 Å³ per formula unit, formation energy -24.52 eV per formula unit
Same arrangement of atoms: ZnSbF6, CaPtF6, LiAuF6, MnSnF6

### Tl3ScF6
Space group Fm-3m (No. 225), 40 atoms in the conventional cell
Cell: a = 9.190 Å
Sc ×4 at 0.5000 0.0000 0.0000
Tl ×8 at 0.2500 0.2500 0.7500
Tl ×4 at 0.0000 0.0000 0.0000
F ×24 at 0.2179 0.0000 0.5000
Volume 194.0 Å³ per formula unit, formation energy -27.09 eV per formula unit
Same arrangement of atoms: Tl3FeF6

### Sm2Se2F
Space group C2/m (No. 12), 10 atoms in the conventional cell
Cell: a = 7.460 Å, b = 5.743 Å, c = 5.968 Å, β = 99.23 °
Sm ×4 at 0.2287 0.0000 0.2693
Se ×4 at 0.1751 0.0000 0.7710
F ×2 at 0.5000 0.0000 0.5000
Volume 126.2 Å³ per formula unit, formation energy -13.11 eV per formula unit

### Sr2SnSe3F2
Space group Pnma (No. 62), 32 atoms in the conventional cell
Cell: a = 6.080 Å, b = 19.354 Å, c = 6.060 Å
Sr ×8 at 0.7544 0.0695 0.5046
Sn ×4 at 0.1449 0.2500 0.5803
Se ×8 at 0.2585 0.3693 0.4880
Se ×4 at 0.7327 0.2500 0.5054
F ×8 at 0.4987 0.4992 0.2536
Volume 178.3 Å³ per formula unit, formation energy -18.93 eV per formula unit

### TmSeF
Space group P6_3/mmc (No. 194), 12 atoms in the conventional cell
Cell: a = 4.031 Å, c = 17.464 Å
Tm ×2 at 0.6667 0.3333 0.7500
Tm ×2 at 0.0000 0.0000 0.5000
Se ×4 at 0.6667 0.3333 0.5888
F ×2 at 0.6667 0.3333 0.2500
F ×2 at 0.0000 0.0000 0.7500
Volume 61.4 Å³ per formula unit, formation energy -9.32 eV per formula unit
Same arrangement of atoms: YSF, LuSeF, YbSF